# NaSrPrNbO6 polymorphs (computed, ±1.5 kcal/mol)

a) F-43m, 143.2 Å³ per formula unit, relative energy 14.2 kcal/mol
   Na: 12 O at 2.94 Å
   Sr: 12 O at 2.94 Å
   Pr: 6 O at 2.18 Å
   Nb: 6 O at 1.97 Å
   O: 1 Nb at 1.97 Å, 1 Pr at 2.18 Å, 2 Sr at 2.94 Å, 2 Na at 2.94 Å
b) Pnnn, 136.2 Å³ per formula unit, relative energy 0.0 kcal/mol
   Na: 4 O at 2.39–2.48 Å
   Sr: 8 to 12 O at 2.56–3.13 Å
   Pr: 6 O at 2.20 Å
   Nb: 6 O at 1.98 Å
   O: 1 Nb at 1.98 Å, 1 Pr at 2.20 Å, 0 to 1 Na at 2.39–2.48 Å, 1 to 2 Sr at 2.56–3.13 Å


# NaPrTiNbO6F polymorphs (±7 kJ/mol)

a) P4_122, 136.0 Å³ per formula unit, energy above the lowest 3.1 kJ/mol; a = 7.263 Å, c = 10.315 Å
   Na: 2 F at 2.15 Å, 6 O at 2.47–2.80 Å
   Pr: 2 F at 2.31 Å, 6 O at 2.45–2.61 Å
   Ti: 6 O at 1.95 Å
   Nb: 6 O at 1.96–1.98 Å
   O: 0 to 2 Ti at 1.95 Å, 0 to 2 Nb at 1.96–1.98 Å, 0 to 2 Pr at 2.45–2.61 Å, 0 to 2 Na at 2.47–2.80 Å
   F: 2 Na at 2.15 Å, 2 Pr at 2.31 Å
b) Ima2, 136.6 Å³ per formula unit, energy above the lowest 0.0 kJ/mol; a = 7.099 Å, b = 10.115 Å, c = 7.611 Å
   Na: 2 F at 2.17 Å, 6 O at 2.46–3.01 Å
   Pr: 2 F at 2.31 Å, 6 O at 2.45–2.66 Å
   Ti: 6 O at 1.94–1.96 Å
   Nb: 6 O at 1.83–2.26 Å
   O: 0 to 2 Ti at 1.94–1.96 Å, 0 to 2 Pr at 2.45–2.66 Å, 0 to 2 Nb at 1.83–2.26 Å, 0 to 2 Na at 2.46–3.01 Å
   F: 2 Na at 2.17 Å, 2 Pr at 2.31 Å


# Relaxed crystal structure (±3 kJ/mol per atom)

PrNdO2
Space group I4_1/amd (No. 141), 16 atoms in the conventional cell, origin choice 2
Cell: a = 4.976 Å, c = 9.953 Å
Pr ×4 at 0.5000 0.2500 0.1250
Nd ×4 at 0.5000 0.7500 0.3750
O ×8 at 0.0000 0.7500 0.3739
Volume 61.6 Å³ per formula unit, formation energy -1194 kJ/mol
Same arrangement of atoms: LiErSe2, LiCrO2, ScAlN2, AgErSe2


# LiPrNdO2 polymorphs (±0.8 kcal/mol)

A) Cm, 97.0 Å³ per formula unit, relative energy 4.4 kcal/mol; a = 6.211 Å, b = 3.585 Å, c = 8.944 Å, β = 103.2 °
   Li (0.856, 0.500, 0.305): 1 O at 1.82 Å
   Pr (0.637, 0.500, 0.640): 3 O at 2.62 Å
   Nd (0.415, 0.500, 0.979): 6 O at 2.31–2.47 Å
   O (0.787, 0.500, 0.096): 1 Li at 1.82 Å, 3 Nd at 2.31 Å
   O (0.531, 0.000, 0.824): 3 Nd at 2.47 Å, 3 Pr at 2.62 Å

B) Imm2, 80.5 Å³ per formula unit, relative energy 0.0 kcal/mol; a = 3.441 Å, b = 3.732 Å, c = 12.537 Å
   Li (0.000, 0.000, 0.526): 3 O at 1.87–2.03 Å
   Pr (0.500, 0.500, 0.396): 6 O at 2.49–2.57 Å
   Nd (0.500, 0.500, 0.675): 3 O at 2.37–2.41 Å
   O (0.000, 0.500, 0.540): 2 Li at 1.87 Å, 2 Nd at 2.41 Å, 2 Pr at 2.49 Å
   O (0.000, 0.000, 0.364): 1 Li at 2.03 Å, 1 Nd at 2.37 Å, 4 Pr at 2.57 Å

C) R3m, 93.1 Å³ per formula unit, relative energy 14.7 kcal/mol; a = 3.464 Å, c = 26.872 Å
   Li (0.333, 0.667, 0.262): 3 O at 2.33 Å
   Pr (0.333, 0.667, 0.131): 3 O at 2.57 Å
   Nd (0.000, 0.000, 0.022): 6 O at 2.39–2.40 Å
   O (0.667, 0.333, 0.071): 3 Nd at 2.40 Å, 3 Pr at 2.57 Å
   O (0.000, 0.000, 0.307): 3 Li at 2.33 Å, 3 Nd at 2.39 Å

D) Amm2, 97.6 Å³ per formula unit, relative energy 9.3 kcal/mol; a = 3.795 Å, b = 4.095 Å, c = 12.558 Å
   Li (0.000, 0.500, 0.029): 2 O at 2.05 Å
   Pr (0.000, 0.000, 0.217): 3 O at 2.29–2.31 Å
   Nd (0.500, 0.500, 0.422): 4 O at 2.36–2.45 Å
   O (0.000, 0.500, 0.299): 2 Pr at 2.29 Å, 2 Nd at 2.45 Å
   O (0.000, 0.000, 0.033): 2 Li at 2.05 Å, 1 Pr at 2.31 Å, 2 Nd at 2.36 Å